## Isostructural CoT, T = Ni, Pd and Pt, R-3m (No. 166) (computed, machine-learned potential, ±0.05 eV/atom)

compound	a (Å)	c (Å)	volume per formula unit (Å³)	shortest distance from T (Å)	formation energy from the elements (eV/atom)
CoNi	2.467	12.208	21.5	2.47	0.005
CoPd	2.662	12.741	26.1	2.62	0.028
CoPt	2.679	12.779	26.5	2.63	-0.091

## Relaxed crystal structures (±1.5 kcal/mol per atom)

Tm2Co17
Space group P6_3/mmc (No. 194), 38 atoms in the conventional cell
Cell: a = 8.249 Å, c = 8.047 Å
Tm ×2 at 0.0000 0.0000 0.2500; neighbours 18 Co at 2.91–3.23 Å, 2 Tm at 4.02 Å
Tm ×2 at 0.3333 0.6667 0.7500; neighbours 20 Co at 2.87–3.12 Å
Co ×4 at 0.3333 0.6667 0.3936; neighbours 13 Co at 2.31–2.66 Å, 1 Tm at 2.87 Å
Co ×6 at 0.5000 0.5000 0.5000; neighbours 10 Co at 2.38–2.53 Å, 2 Tm at 3.12 Å
Co ×12 at 0.3283 0.3733 0.2500; neighbours 10 Co at 2.34–2.66 Å, 2 Tm at 2.91–2.97 Å
Co ×12 at 0.1661 0.8339 0.5215; neighbours 9 Co at 2.39–2.60 Å, 3 Tm at 3.00–3.23 Å
Volume 237.1 Å³ per formula unit, formation energy -42 kcal/mol

---

UCo3
Space group R-3m (No. 166), 36 atoms in the conventional cell
Cell: a = 4.819 Å, c = 24.276 Å
U ×6 at 0.6667 0.3333 0.1931; neighbours 12 Co at 2.79–3.03 Å, 10 U at 3.06–4.82 Å
U ×3 at 0.0000 0.0000 0.0000; neighbours 18 Co at 2.78–3.13 Å, 8 U at 3.40–4.82 Å
Co ×18 at 0.6673 0.8336 0.2509; neighbours 7 Co at 2.41–2.47 Å, 5 U at 2.79–3.13 Å
Co ×6 at 0.3333 0.6667 0.3333; neighbours 9 Co at 2.44–2.78 Å, 3 U at 2.78 Å
Co ×3 at 0.3333 0.6667 0.1667; neighbours 6 Co at 2.47 Å, 6 U at 2.86 Å
Volume 54.2 Å³ per formula unit, formation energy -17 kcal/mol

---

UCo2
Space group Fd-3m (No. 227), 24 atoms in the conventional cell, origin choice 2
Cell: a = 6.943 Å
U ×8 at 0.1250 0.6250 0.1250; neighbours 12 Co at 2.88 Å, 4 U at 3.01 Å
Co ×16 at 0.7500 0.5000 0.2500; neighbours 6 Co at 2.45 Å, 6 U at 2.88 Å
Volume 41.8 Å³ per formula unit, formation energy -18 kcal/mol

---

VCo3
Space group P6_3/mmc (No. 194), 8 atoms in the conventional cell
Cell: a = 5.004 Å, c = 4.014 Å
V ×2 at 0.3333 0.6667 0.2500; neighbours 12 Co at 2.49 Å, 6 V at 3.52 Å
Co ×6 at 0.8364 0.1636 0.2500; neighbours 8 Co at 2.46–2.55 Å, 4 V at 2.49 Å
Volume 43.5 Å³ per formula unit, formation energy -11 kcal/mol

## Isostructural ACo2, A = Pr, Sm, Tb, Er and Tm, Fd-3m (No. 227) (±0.05 eV per atom)

{"compound": "PrCo2", "a (Å)": "7.278", "formation energy (eV per formula unit)": "-0.32"}
{"compound": "SmCo2", "a (Å)": "7.235", "formation energy (eV per formula unit)": "-0.45"}
{"compound": "TbCo2", "a (Å)": "7.191", "formation energy (eV per formula unit)": "-0.56"}
{"compound": "ErCo2", "a (Å)": "7.138", "formation energy (eV per formula unit)": "-0.70"}
{"compound": "TmCo2", "a (Å)": "7.121", "formation energy (eV per formula unit)": "-0.73"}

## Relaxed crystal structures (±5 kJ/mol per atom)

### Y2Sc2TiCo10
Space group R3m (No. 160), 90 atoms in the conventional cell
Cell: a = 4.941 Å, c = 60.699 Å
Y ×3 at 0.3333 0.6667 0.0662; neighbours 12 Co at 2.86–2.90 Å, 4 Ti at 3.00–3.03 Å
Y ×3 at 0.6667 0.3333 0.1321; neighbours 12 Co at 2.87–2.90 Å, 3 Ti at 3.02 Å, 1 Sc at 3.06 Å
Y ×3 at 0.0000 0.0000 0.1998; neighbours 12 Co at 2.90–2.96 Å, 4 Sc at 3.04–3.08 Å
Y ×3 at 0.3333 0.6667 0.2680; neighbours 12 Co at 2.90–2.96 Å, 4 Sc at 3.04–3.08 Å
Sc ×3 at 0.6667 0.3333 0.1825; neighbours 12 Co at 2.90–2.97 Å, 4 Y at 3.04–3.06 Å
Sc ×3 at 0.0000 0.0000 0.2505; neighbours 12 Co at 2.90–2.98 Å, 4 Y at 3.04–3.08 Å
Sc ×3 at 0.3333 0.6667 0.3187; neighbours 12 Co at 2.81–2.91 Å, 3 Sc at 3.01 Å, 1 Y at 3.08 Å
Sc ×3 at 0.0000 0.0000 0.0012; neighbours 12 Co at 2.87–2.90 Å, 1 Ti at 2.91 Å, 3 Sc at 3.01 Å
Ti ×3 at 0.0000 0.0000 0.0492; neighbours 12 Co at 2.86–2.91 Å, 1 Sc at 2.91 Å, 3 Y at 3.03 Å
Ti ×3 at 0.3333 0.6667 0.1156; neighbours 12 Co at 2.88 Å, 4 Y at 3.00–3.02 Å
Co ×9 at 0.8323 0.1677 0.2935; neighbours 6 Co at 2.44–2.52 Å, 4 Sc at 2.87–2.98 Å, 2 Y at 2.92 Å
Co ×9 at 0.1685 0.8315 0.1572; neighbours 6 Co at 2.44–2.50 Å, 1 Ti at 2.89 Å, 3 Y at 2.90–2.96 Å, 2 Sc at 2.91 Å
Co ×9 at 0.5006 0.4994 0.2254; neighbours 6 Co at 2.46–2.52 Å, 3 Sc at 2.90–2.97 Å, 3 Y at 2.92–2.96 Å
Co ×9 at 0.5007 0.4993 0.0253; neighbours 6 Co at 2.44–2.48 Å, 3 Sc at 2.81–2.87 Å, 2 Ti at 2.86 Å, 1 Y at 2.86 Å
Co ×9 at 0.8348 0.1652 0.0911; neighbours 6 Co at 2.45–2.49 Å, 3 Y at 2.87–2.90 Å, 3 Ti at 2.88–2.91 Å
Co ×3 at 0.0000 0.0000 0.3260; neighbours 6 Co at 2.44 Å, 6 Sc at 2.89 Å
Co ×3 at 0.3333 0.6667 0.1911; neighbours 6 Co at 2.50–2.52 Å, 3 Y at 2.90 Å, 3 Sc at 2.90 Å
Co ×3 at 0.6667 0.3333 0.2591; neighbours 6 Co at 2.49–2.52 Å, 3 Sc at 2.90 Å, 3 Y at 2.90 Å
Co ×3 at 0.6667 0.3333 0.0581; neighbours 6 Co at 2.44–2.47 Å, 3 Y at 2.89 Å, 3 Ti at 2.90 Å
Co ×3 at 0.0000 0.0000 0.1241; neighbours 6 Co at 2.45–2.47 Å, 3 Y at 2.89 Å, 3 Ti at 2.90 Å
Volume 213.8 Å³ per formula unit, formation energy -352 kJ/mol

### Co3Se4
Space group Fd-3m (No. 227), 56 atoms in the conventional cell, origin choice 2
Cell: a = 9.864 Å
Co ×8 at 0.8750 0.3750 0.3750; neighbours 4 Se at 2.30 Å
Co ×16 at 0.7500 0.0000 0.2500; neighbours 6 Se at 2.38 Å
Se ×32 at 0.0094 0.2406 0.5094; neighbours 4 Co at 2.30–2.38 Å
Volume 120.0 Å³ per formula unit, formation energy -252 kJ/mol
Same arrangement of atoms: Fe3O4, Zr3N4, Sn3N4, In3S4

### CoSi2Se4
Space group C2/m (No. 12), 14 atoms in the conventional cell
Cell: a = 13.406 Å, b = 3.530 Å, c = 6.097 Å, β = 115.05 °
Co ×2 at 0.0000 0.0000 0.5000; neighbours 6 Se at 2.54–2.55 Å
Si ×4 at 0.7356 0.0000 0.2241; neighbours 6 Se at 2.45–2.61 Å
Se ×4 at 0.6322 0.0000 0.4806; neighbours 3 Si at 2.49–2.61 Å, 2 Co at 2.54 Å
Se ×4 at 0.8761 0.0000 0.0460; neighbours 3 Si at 2.45–2.54 Å, 1 Co at 2.55 Å
Volume 130.7 Å³ per formula unit, formation energy -119 kJ/mol